Relaxed crystal structures (calculated, from a machine-learned potential, ±0.03 eV/atom)

CaNb2O6
Space group Pbcn (No. 60), 36 atoms in the conventional cell
Cell: a = 14.947 Å, b = 5.721 Å, c = 5.203 Å
Ca ×4; neighbours 8 O at 2.33–2.74 Å
Nb ×8; neighbours 6 O at 1.78–2.34 Å
O ×8; neighbours 3 Nb at 1.94–2.34 Å
O ×8; neighbours 2 Nb at 1.92–2.08 Å, 2 Ca at 2.33–2.74 Å
O ×8; neighbours 1 Nb at 1.78 Å, 2 Ca at 2.35–2.42 Å
Volume 111.2 Å³ per formula unit, formation energy -3.110 eV/atom

---

Ca4Nb2O9
Space group P2_1/c (No. 14), 60 atoms in the conventional cell
Cell: a = 9.785 Å, b = 5.507 Å, c = 16.985 Å, β = 123.96 °
Ca ×2; neighbours 6 O at 2.26–2.28 Å
Ca ×4; neighbours 8 O at 2.30–2.95 Å
Ca ×4; neighbours 8 O at 2.33–2.77 Å
Ca ×2; neighbours 6 O at 2.25–2.29 Å
Ca ×4; neighbours 7 O at 2.27–2.89 Å
Nb ×4; neighbours 6 O at 1.91–2.16 Å
Nb ×4; neighbours 6 O at 1.89–2.17 Å
O ×4; neighbours 1 Nb at 1.91 Å, 3 Ca at 2.26–2.38 Å
O ×4; neighbours 1 Nb at 1.91 Å, 3 Ca at 2.29–2.47 Å
O ×4; neighbours 2 Nb at 2.08–2.11 Å, 2 Ca at 2.33–2.36 Å
O ×4; neighbours 1 Nb at 1.91 Å, 4 Ca at 2.27–2.89 Å
O ×4; neighbours 1 Nb at 1.91 Å, 4 Ca at 2.29–2.95 Å
O ×4; neighbours 2 Nb at 2.03–2.16 Å, 3 Ca at 2.33–2.77 Å
O ×4; neighbours 2 Nb at 2.06–2.17 Å, 3 Ca at 2.42–2.71 Å
O ×4; neighbours 1 Nb at 1.92 Å, 4 Ca at 2.25–2.69 Å
O ×4; neighbours 1 Nb at 1.89 Å, 3 Ca at 2.28–2.55 Å
Volume 189.8 Å³ per formula unit, formation energy -3.262 eV/atom